Relaxed crystal structures (computed, machine-learned potential, ±0.05 eV/atom)

### TlAlBr4
Space group P2/c (No. 13), 24 atoms in the conventional cell
Cell: a = 8.678 Å, b = 7.307 Å, c = 13.031 Å, β = 106.51 °
Al ×4 at 0.2867 0.7845 0.0457; neighbours 4 Br at 2.29–2.31 Å
Tl ×2 at 0.0000 0.1061 0.7500; neighbours 6 Br at 3.29–3.46 Å
Tl ×2 at 0.5000 0.3613 0.2500; neighbours 8 Br at 3.35–3.48 Å
Br ×4 at 0.8437 0.5745 0.3765; neighbours 1 Al at 2.31 Å, 2 Tl at 3.35 Å
Br ×4 at 0.4417 0.2634 0.8937; neighbours 1 Al at 2.29 Å, 1 Tl at 3.44 Å
Br ×4 at 0.2148 0.9275 0.5869; neighbours 1 Al at 2.30 Å, 2 Tl at 3.46–3.48 Å
Br ×4 at 0.7989 0.2584 0.1372; neighbours 1 Al at 2.31 Å, 2 Tl at 3.29–3.41 Å
Volume 198.1 Å³ per formula unit, formation energy -1.230 eV/atom

---

### HoIr2Si2
Space group P4/nmm (No. 129), 10 atoms in the conventional cell, origin choice 2
Cell: a = 4.083 Å, c = 9.761 Å
Ho ×2 at 0.7500 0.7500 0.2543; neighbours 9 Ir at 3.10–3.66 Å, 9 Si at 3.13–3.76 Å, 4 Ho at 4.08 Å
Si ×2 at 0.7500 0.2500 0.5000; neighbours 4 Ir at 2.40 Å, 4 Ho at 3.15 Å
Si ×2 at 0.7500 0.7500 0.8688; neighbours 5 Ir at 2.34–2.41 Å, 5 Ho at 3.13–3.76 Å
Ir ×2 at 0.7500 0.2500 0.0000; neighbours 4 Si at 2.41 Å, 4 Ir at 2.89 Å, 4 Ho at 3.21 Å
Ir ×2 at 0.7500 0.7500 0.6289; neighbours 5 Si at 2.34–2.40 Å, 5 Ho at 3.10–3.66 Å
Volume 81.4 Å³ per formula unit, formation energy -1.040 eV/atom